Isostructural J6WO12, J = La, Eu, Gd, Ho, Tm and Lu, R-3 (No. 148) (calculated, from a machine-learned potential, ±0.03 eV per atom)

| compound | a (Å) | c (Å) | volume per formula unit (Å³) | J–O distance (Å) | formation energy (eV per formula unit) |
| --- | --- | --- | --- | --- | --- |
| La6WO12 | 10.261 | 9.891 | 300.6 | 2.32 | -66.61 |
| Eu6WO12 | 9.875 | 9.482 | 266.9 | 2.22 | -62.45 |
| Gd6WO12 | 9.846 | 9.421 | 263.7 | 2.21 | -67.84 |
| Ho6WO12 | 9.698 | 9.259 | 251.4 | 2.17 | -69.21 |
| Tm6WO12 | 9.631 | 9.178 | 245.8 | 2.15 | -69.45 |
| Lu6WO12 | 9.572 | 9.103 | 240.8 | 2.14 | -69.70 |